Crystal structures (computed, ±0.7 kcal/mol per atom)

### Li9Co5Mn2O16
Space group P2/m (No. 10), 32 atoms in the conventional cell
Cell: a = 5.690 Å, b = 5.618 Å, c = 8.009 Å, β = 91.03 °
Li ×4 at 0.2635 0.2587 0.7264
Li ×1 at 0.0000 0.5000 0.5000
Li ×1 at 0.5000 0.5000 0.0000
Li ×1 at 0.5000 0.0000 0.0000
Li ×1 at 0.0000 0.0000 0.5000
Li ×1 at 0.5000 0.5000 0.5000
Mn ×1 at 0.0000 0.0000 0.0000
Mn ×1 at 0.0000 0.5000 0.0000
Co ×1 at 0.5000 0.0000 0.5000
Co ×4 at 0.7481 0.2513 0.7471
O ×4 at 0.2272 0.2495 0.0051
O ×4 at 0.7397 0.2385 0.5148
O ×2 at 0.9828 0.5000 0.7627
O ×2 at 0.4748 0.5000 0.2451
O ×2 at 0.4766 0.0000 0.2593
O ×2 at 0.9843 0.0000 0.7647
Volume 255.9 Å³ per formula unit, formation energy -1382 kcal/mol

### Li3CoMnO5
Space group Cm (No. 8), 40 atoms in the conventional cell
Cell: a = 14.979 Å, b = 2.825 Å, c = 7.980 Å, β = 104.60 °
Li ×2 at 0.7943 0.0000 0.8712
Li ×2 at 0.9978 0.0000 0.4989
Li ×2 at 0.7085 0.5000 0.1107
Li ×2 at 0.8854 0.5000 0.6808
Li ×2 at 0.6155 0.0000 0.3318
Li ×2 at 0.7089 0.5000 0.5976
Mn ×2 at 0.9995 0.0000 0.0058
Mn ×2 at 0.6019 0.0000 0.7902
Co ×2 at 0.8984 0.5000 0.2002
Co ×2 at 0.7984 0.0000 0.4022
O ×2 at 0.9104 0.5000 0.9621
O ×2 at 0.5944 0.0000 0.5687
O ×2 at 0.8108 0.0000 0.1598
O ×2 at 0.5095 0.5000 0.7706
O ×2 at 0.7097 0.5000 0.3519
O ×2 at 0.6877 0.5000 0.8502
O ×2 at 0.8898 0.5000 0.4303
O ×2 at 0.5878 0.0000 0.0432
O ×2 at 0.8010 0.0000 0.6383
O ×2 at 0.9899 0.0000 0.2355
Volume 81.7 Å³ per formula unit, formation energy -450 kcal/mol

### Li5CoMn2O8
Space group P1 (No. 1), 16 atoms in the conventional cell
Cell: a = 2.792 Å, b = 2.899 Å, c = 19.591 Å, α = 88.27 °, β = 85.94 °, γ = 61.23 °
Li ×1 at 0.7170 0.1951 0.3797
Li ×1 at 0.2769 0.8195 0.6289
Li ×1 at 0.7714 0.5817 0.8704
Li ×1 at 0.2455 0.3856 0.1211
Li ×1 at 0.9979 0.5094 0.5028
Mn ×1 at 0.0096 0.9812 0.9968
Mn ×1 at 0.4867 0.7819 0.2453
Co ×1 at 0.5021 0.2348 0.7551
O ×1 at 0.6303 0.1737 0.5702
O ×1 at 0.1447 0.8978 0.8071
O ×1 at 0.6093 0.7237 0.0552
O ×1 at 0.1021 0.4975 0.2997
O ×1 at 0.8790 0.0550 0.1873
O ×1 at 0.3633 0.8459 0.4353
O ×1 at 0.8571 0.5740 0.7057
O ×1 at 0.4071 0.2430 0.9395
Volume 138.7 Å³ per formula unit, formation energy -666 kcal/mol

### Li9Co5Mn2O16
Space group P1 (No. 1), 32 atoms in the conventional cell
Cell: a = 4.946 Å, b = 5.604 Å, c = 10.126 Å, α = 73.94 °, β = 76.38 °, γ = 73.49 °
Li ×1 at 0.4969 0.1880 0.8748
Li ×1 at 0.4996 0.0654 0.6235
Li ×1 at 0.4963 0.9566 0.3639
Li ×1 at 0.4973 0.8103 0.1333
Li ×1 at 0.5029 0.6842 0.8754
Li ×1 at 0.5004 0.5567 0.6261
Li ×1 at 0.5106 0.4319 0.3654
Li ×1 at 0.4967 0.3094 0.1368
Li ×1 at 0.0007 0.1341 0.2496
Mn ×1 at 0.9976 0.0015 0.0052
Mn ×1 at 0.0019 0.7552 0.4947
Co ×1 at 0.9998 0.8733 0.7497
Co ×1 at 0.9998 0.6241 0.2501
Co ×1 at 0.9988 0.4985 0.0013
Co ×1 at 0.9999 0.3731 0.7504
Co ×1 at 0.0019 0.2489 0.4987
O ×1 at 0.7789 0.3362 0.9357
O ×1 at 0.7817 0.2109 0.6861
O ×1 at 0.7712 0.0791 0.4465
O ×1 at 0.7704 0.9602 0.1780
O ×1 at 0.7815 0.8384 0.9324
O ×1 at 0.7795 0.7085 0.6857
O ×1 at 0.7809 0.5876 0.4358
O ×1 at 0.7739 0.4806 0.1799
O ×1 at 0.2196 0.0337 0.8147
O ×1 at 0.2205 0.9100 0.5646
O ×1 at 0.2288 0.7724 0.3230
O ×1 at 0.2194 0.6640 0.0643
O ×1 at 0.2187 0.5376 0.8136
O ×1 at 0.2185 0.4119 0.5678
O ×1 at 0.2273 0.2968 0.3194
O ×1 at 0.2284 0.1607 0.0533
Volume 254.8 Å³ per formula unit, formation energy -1409 kcal/mol

### Li6CoMn3O10
Space group P1 (No. 1), 20 atoms in the conventional cell
Cell: a = 4.970 Å, b = 5.749 Å, c = 6.374 Å, α = 104.18 °, β = 96.83 °, γ = 107.58 °
Li ×1 at 0.2024 0.8968 0.4034
Li ×1 at 0.0106 0.5034 0.9934
Li ×1 at 0.3869 0.3052 0.7953
Li ×1 at 0.5869 0.7015 0.1955
Li ×1 at 0.7951 0.0953 0.6083
Li ×1 at 0.3990 0.7983 0.7957
Mn ×1 at 0.0010 0.0003 0.0015
Mn ×1 at 0.8029 0.6037 0.6044
Mn ×1 at 0.5998 0.1972 0.1969
Co ×1 at 0.2011 0.4009 0.4011
O ×1 at 0.2966 0.8768 0.0999
O ×1 at 0.0819 0.4535 0.6762
O ×1 at 0.5006 0.2733 0.4928
O ×1 at 0.7270 0.6626 0.8931
O ×1 at 0.9219 0.0564 0.2902
O ×1 at 0.0759 0.9374 0.7101
O ×1 at 0.9049 0.5337 0.3191
O ×1 at 0.2792 0.3389 0.1030
O ×1 at 0.5084 0.7226 0.4985
O ×1 at 0.7177 0.1422 0.9216
Volume 164.6 Å³ per formula unit, formation energy -966 kcal/mol

### Li3CoMnO5
Space group Cm (No. 8), 40 atoms in the conventional cell
Cell: a = 23.580 Å, b = 2.835 Å, c = 5.089 Å, β = 93.36 °
Li ×2 at 0.9974 0.5000 0.5019
Li ×2 at 0.8912 0.0000 0.3138
Li ×2 at 0.7976 0.5000 0.0746
Li ×2 at 0.7106 0.0000 0.9172
Li ×2 at 0.6067 0.5000 0.6901
Li ×2 at 0.7009 0.5000 0.4080
Mn ×2 at 0.9987 0.0000 0.9963
Mn ×2 at 0.6021 0.0000 0.2016
Co ×2 at 0.9004 0.5000 0.8137
Co ×2 at 0.7926 0.0000 0.5668
O ×2 at 0.5446 0.0000 0.8700
O ×2 at 0.9510 0.0000 0.6895
O ×2 at 0.8550 0.5000 0.5036
O ×2 at 0.7546 0.0000 0.2574
O ×2 at 0.6414 0.5000 0.0542
O ×2 at 0.9548 0.5000 0.1323
O ×2 at 0.8584 0.0000 0.9465
O ×2 at 0.7516 0.5000 0.7486
O ×2 at 0.6413 0.0000 0.5036
O ×2 at 0.5493 0.5000 0.3102
Volume 84.9 Å³ per formula unit, formation energy -442 kcal/mol

### Li2Co2MnO6
Space group Cmce (No. 64), 44 atoms in the conventional cell
Cell: a = 8.368 Å, b = 4.868 Å, c = 9.780 Å
Li ×8 at 0.7500 0.4091 0.7500
Mn ×4 at 0.0000 0.0000 0.0000
Co ×8 at 0.8355 0.5000 0.0000
O ×8 at 0.0000 0.1695 0.6012
O ×16 at 0.3319 0.6656 0.8959
Volume 99.6 Å³ per formula unit, formation energy -445 kcal/mol

### Li9Co5Mn2O16
Space group P2 (No. 3), 32 atoms in the conventional cell
Cell: a = 4.865 Å, b = 5.614 Å, c = 9.523 Å, β = 99.93 °
Li ×2 at 0.2505 0.0036 0.7622
Li ×2 at 0.2318 0.7419 0.2347
Li ×2 at 0.2393 0.4951 0.7662
Li ×2 at 0.7660 0.2589 0.7694
Li ×1 at 0.0000 0.4946 0.0000
Mn ×1 at 0.5000 0.0005 0.5000
Mn ×1 at 0.5000 0.7435 0.0000
Co ×1 at 0.5000 0.5004 0.5000
Co ×1 at 0.5000 0.2521 0.0000
Co ×1 at 0.0000 0.2513 0.5000
Co ×1 at 0.0000 0.0011 0.0000
Co ×1 at 0.0000 0.7495 0.5000
O ×2 at 0.3707 0.2491 0.6081
O ×2 at 0.3685 0.9991 0.1106
O ×2 at 0.3709 0.7521 0.6078
O ×2 at 0.8670 0.0003 0.6085
O ×2 at 0.8589 0.7608 0.1143
O ×2 at 0.8696 0.5004 0.6073
O ×2 at 0.3925 0.5041 0.1157
O ×2 at 0.8641 0.2382 0.1140
Volume 256.2 Å³ per formula unit, formation energy -1404 kcal/mol